Solid-state reactions, energies at 0 K (computed, machine-learned potential)

3 BeCl2 + 2 ScI3 → 3 BeI2 + 2 ScCl3
Formation energies (kJ/mol): BeCl2 -501; ScI3 -501; BeI2 -210; ScCl3 -951.
ΔE = 3×(-210) + 2×(-951) − 3×(-501) − 2×(-501) = -27 ± 12 kJ/mol

3 BeBr2 + La2Se3 → 3 BeSe + 2 LaBr3
Formation energies (kJ/mol): BeBr2 -354; La2Se3 -1111; BeSe -203; LaBr3 -885.
ΔE = 3×(-203) + 2×(-885) − 3×(-354) − 1×(-1111) = -206 ± 40 kJ/mol